Crystal structures (calculated, machine-learned potential, ±1.2 kcal/mol per atom)

ScZrB4
Space group F-43m (No. 216), 24 atoms in the conventional cell
Cell: a = 6.279 Å
Zr ×4 at 0.7500 0.7500 0.2500; neighbours 12 B at 2.66 Å, 4 Sc at 2.72 Å
Sc ×4 at 0.0000 0.0000 0.0000; neighbours 12 B at 2.57 Å, 4 Zr at 2.72 Å
B ×16 at 0.8530 0.3530 0.1470; neighbours 3 B at 1.83 Å, 3 Sc at 2.57 Å, 3 Zr at 2.66 Å
Volume 61.9 Å³ per formula unit, formation energy 7 kcal/mol

---

ThGeO4
Space group I4_1/amd (No. 141), 24 atoms in the conventional cell, origin choice 2
Cell: a = 7.219 Å, c = 6.518 Å
Th ×4 at 0.5000 0.7500 0.8750; neighbours 8 O at 2.34–2.48 Å
Ge ×4 at 0.5000 0.2500 0.6250; neighbours 4 O at 1.75 Å
O ×16 at 0.5000 0.9318 0.1975; neighbours 1 Ge at 1.75 Å, 2 Th at 2.34–2.48 Å
Volume 84.9 Å³ per formula unit, formation energy -435 kcal/mol
Same arrangement of atoms: NdAsO4, CeVO4, BiVO4, PrSiO4

---

Li2AlVO4
Space group Pmn2_1 (No. 31), 16 atoms in the conventional cell
Cell: a = 4.034 Å, b = 5.698 Å, c = 6.784 Å
Li ×2 at 0.0000 0.8320 0.8778; neighbours 5 O at 1.98–2.11 Å
Li ×2 at 0.5000 0.6780 0.1082; neighbours 5 O at 1.99–2.04 Å
Al ×2 at 0.0000 0.8333 0.3624; neighbours 5 O at 1.77–2.02 Å
V ×2 at 0.5000 0.6645 0.6252; neighbours 5 O at 1.88–2.03 Å
O ×2 at 0.5000 0.8554 0.8549; neighbours 1 Al at 1.77 Å, 1 V at 1.90 Å, 3 Li at 1.99–2.03 Å
O ×2 at 0.5000 0.8206 0.3803; neighbours 1 V at 1.88 Å, 2 Li at 1.98–2.02 Å, 2 Al at 2.02 Å
O ×2 at 0.0000 0.6804 0.5938; neighbours 1 Al at 1.80 Å, 2 V at 2.03 Å, 2 Li at 2.04–2.11 Å
O ×2 at 0.0000 0.6707 0.1398; neighbours 1 Al at 1.77 Å, 1 V at 1.91 Å, 3 Li at 2.00–2.03 Å
Volume 78.0 Å³ per formula unit, formation energy -503 kcal/mol

---

Mn5Te3O16
Space group P1 (No. 1), 24 atoms in the conventional cell
Cell: a = 5.958 Å, b = 6.023 Å, c = 9.213 Å, α = 92.23 °, β = 90.66 °, γ = 117.80 °
Mn ×1 at 0.3161 0.6312 0.4903; neighbours 6 O at 2.03–2.46 Å
Mn ×1 at 0.1780 0.3636 0.8023; neighbours 6 O at 2.09–2.20 Å
Mn ×1 at 0.6431 0.2889 0.0250; neighbours 6 O at 1.93–2.65 Å
Mn ×1 at 0.3250 0.1465 0.2859; neighbours 6 O at 1.87–2.21 Å
Mn ×1 at 0.8219 0.1441 0.2870; neighbours 6 O at 1.86–2.04 Å
Te ×1 at 0.1800 0.8578 0.7872; neighbours 6 O at 1.84–1.98 Å
Te ×1 at 0.6769 0.8551 0.7864; neighbours 6 O at 1.84–1.99 Å
Te ×1 at 0.8265 0.6528 0.2856; neighbours 6 O at 1.89–2.02 Å
O ×1 at 0.1471 0.8174 0.3826; neighbours 1 Te at 1.89 Å, 2 Mn at 2.01–2.09 Å
O ×1 at 0.4872 0.9870 0.6708; neighbours 2 Te at 1.97 Å, 1 Mn at 2.46 Å
O ×1 at 0.3714 0.7331 0.9078; neighbours 2 Te at 1.98 Å, 1 Mn at 2.15 Å
O ×1 at 0.9974 0.0039 0.6809; neighbours 2 Te at 1.96 Å, 1 Mn at 2.17 Å
O ×1 at 0.9474 0.9513 0.1741; neighbours 2 Mn at 1.93–2.21 Å, 1 Te at 1.94 Å
O ×1 at 0.6788 0.8297 0.3929; neighbours 1 Te at 1.92 Å, 2 Mn at 1.98–2.15 Å
O ×1 at 0.0514 0.5662 0.6713; neighbours 1 Te at 1.84 Å, 2 Mn at 2.11–2.23 Å
O ×1 at 0.5170 0.5606 0.6732; neighbours 1 Te at 1.84 Å, 2 Mn at 2.20–2.22 Å
O ×1 at 0.8676 0.7234 0.8984; neighbours 2 Te at 1.97 Å, 1 Mn at 2.65 Å
O ×1 at 0.1439 0.2907 0.3812; neighbours 3 Mn at 1.88–2.03 Å
O ×1 at 0.5209 0.4597 0.1596; neighbours 2 Mn at 1.94–2.10 Å, 1 Te at 1.97 Å
O ×1 at 0.9337 0.4419 0.1576; neighbours 2 Mn at 1.93–2.04 Å, 1 Te at 2.02 Å
O ×1 at 0.7024 0.3551 0.3973; neighbours 1 Te at 1.94 Å, 2 Mn at 1.98–2.21 Å
O ×1 at 0.3318 0.1585 0.9049; neighbours 1 Te at 1.89 Å, 2 Mn at 1.95–2.09 Å
O ×1 at 0.5147 0.0216 0.1824; neighbours 3 Mn at 1.86–2.08 Å
O ×1 at 0.8199 0.1599 0.8998; neighbours 1 Te at 1.89 Å, 2 Mn at 1.94–2.13 Å
Volume 292.1 Å³ per formula unit, formation energy -807 kcal/mol

---

Tl2Ba2Ca2Sn3O10
Space group Cm (No. 8), 38 atoms in the conventional cell
Cell: a = 39.802 Å, b = 4.056 Å, c = 3.854 Å, β = 90.22 °
Ba ×2 at 0.8318 0.0000 0.0408; neighbours 6 O at 2.52–2.93 Å
Ba ×2 at 0.6678 0.5000 0.0636; neighbours 6 O at 2.50–2.96 Å
Ca ×2 at 0.5493 0.5000 0.0534; neighbours 6 O at 2.36–2.95 Å
Ca ×2 at 0.9534 0.0000 0.0498; neighbours 8 O at 2.46–2.50 Å
Tl ×2 at 0.7687 0.5000 0.2909; neighbours 3 O at 2.41–2.43 Å
Tl ×2 at 0.7305 0.0000 0.8216; neighbours 3 O at 2.37–2.44 Å
Sn ×2 at 0.5966 0.0000 0.5555; neighbours 5 O at 1.93–2.09 Å
Sn ×2 at 0.9009 0.5000 0.5476; neighbours 5 O at 1.93–2.11 Å
Sn ×2 at 0.5094 0.0000 0.5519; neighbours 4 O at 2.10–2.13 Å
O ×2 at 0.5834 0.5000 0.5547; neighbours 2 Sn at 2.09 Å, 2 Ca at 2.36 Å
O ×2 at 0.6450 0.0000 0.5562; neighbours 1 Sn at 1.93 Å, 4 Ba at 2.92–2.96 Å
O ×2 at 0.5800 0.0000 0.0547; neighbours 2 Sn at 2.04 Å, 2 Ca at 2.37 Å
O ×2 at 0.7126 0.5000 0.5212; neighbours 3 Tl at 2.41–2.44 Å, 2 Ba at 2.50–2.75 Å
O ×2 at 0.9887 0.5000 0.0510; neighbours 2 Sn at 2.10 Å, 2 Ca at 2.47 Å
O ×2 at 0.9177 0.5000 0.0484; neighbours 2 Sn at 2.04 Å, 2 Ca at 2.48 Å
O ×2 at 0.8523 0.5000 0.5468; neighbours 1 Sn at 1.93 Å, 4 Ba at 2.90–2.93 Å
O ×2 at 0.9152 0.0000 0.5485; neighbours 2 Sn at 2.11 Å, 2 Ca at 2.46 Å
O ×2 at 0.7858 0.0000 0.5912; neighbours 3 Tl at 2.37–2.43 Å, 2 Ba at 2.52–2.81 Å
O ×2 at 0.9934 0.0000 0.5513; neighbours 2 Sn at 2.13 Å, 4 Ca at 2.50–2.95 Å
Volume 311.1 Å³ per formula unit, formation energy -910 kcal/mol

---

V2Cr3Si3
Space group Ibam (No. 72), 32 atoms in the conventional cell
Cell: a = 9.179 Å, b = 9.230 Å, c = 4.661 Å
V ×8 at 0.7284 0.5775 0.5000; neighbours 6 Si at 2.45–2.66 Å, 7 Cr at 2.56–3.11 Å, 2 V at 2.74 Å
Cr ×8 at 0.0767 0.7766 0.0000; neighbours 6 Si at 2.43–2.67 Å, 5 V at 2.56–3.11 Å, 4 Cr at 2.72–2.89 Å
Cr ×4 at 0.0000 0.5000 0.2500; neighbours 6 Cr at 2.33–2.89 Å, 4 Si at 2.44 Å, 4 V at 2.84 Å
Si ×4 at 0.5000 0.5000 0.2500; neighbours 2 Si at 2.33 Å, 4 Cr at 2.47 Å, 4 V at 2.50 Å
Si ×8 at 0.1634 0.6655 0.5000; neighbours 6 Cr at 2.43–2.67 Å, 4 V at 2.45–2.66 Å
Volume 98.7 Å³ per formula unit, formation energy -72 kcal/mol